Crystal structures (calculated, machine-learned potential, ±1.2 kcal/mol per atom)

### NaCoHP2O7
Space group P1 (No. 1), 24 atoms in the conventional cell
Cell: a = 6.496 Å, b = 6.510 Å, c = 6.566 Å, α = 67.32 °, β = 83.35 °, γ = 87.36 °
Na ×1 at 0.8964 0.7918 0.2395
Na ×1 at 0.1720 0.3287 0.7357
Co ×1 at 0.3514 0.7195 0.8935
Co ×1 at 0.6430 0.2848 0.1106
P ×1 at 0.8571 0.7382 0.7803
P ×1 at 0.1433 0.2459 0.2202
P ×1 at 0.3813 0.8276 0.3608
P ×1 at 0.6180 0.1619 0.6347
H ×1 at 0.7852 0.4229 0.6902
H ×1 at 0.1751 0.5178 0.3205
O ×1 at 0.7873 0.9823 0.6230
O ×1 at 0.2146 0.0135 0.3842
O ×1 at 0.0306 0.7667 0.9007
O ×1 at 0.9632 0.2118 0.1130
O ×1 at 0.5787 0.9517 0.2448
O ×1 at 0.4198 0.0499 0.7594
O ×1 at 0.6669 0.6313 0.9422
O ×1 at 0.3243 0.3615 0.0517
O ×1 at 0.3885 0.6673 0.5967
O ×1 at 0.6078 0.3261 0.4035
O ×1 at 0.9183 0.6207 0.6236
O ×1 at 0.0851 0.3757 0.3743
O ×1 at 0.2851 0.7264 0.2194
O ×1 at 0.7070 0.2763 0.7776
Volume 127.2 Å³ per formula unit, formation energy -610 kcal/mol

---

### Co2Ge
Space group P6_3/mmc (No. 194), 6 atoms in the conventional cell
Cell: a = 3.993 Å, c = 4.996 Å
Co ×2 at 0.6667 0.3333 0.2500
Co ×2 at 0.0000 0.0000 0.5000
Ge ×2 at 0.3333 0.6667 0.2500
Volume 34.5 Å³ per formula unit, formation energy -8 kcal/mol

* * *

Crystal structures (±0.9 kcal/mol per atom)

### Cr8Bi4O29
Space group P-1 (No. 2), 82 atoms in the conventional cell
Cell: a = 5.120 Å, b = 12.632 Å, c = 18.505 Å, α = 94.06 °, β = 93.38 °, γ = 93.82 °
Cr ×2; neighbours 4 O at 1.60–1.78 Å
Cr ×2; neighbours 4 O at 1.61–1.76 Å
Cr ×2; neighbours 4 O at 1.61–1.71 Å
Cr ×2; neighbours 4 O at 1.60–1.74 Å
Cr ×2; neighbours 4 O at 1.61–1.79 Å
Cr ×2; neighbours 4 O at 1.60–1.76 Å
Cr ×2; neighbours 4 O at 1.66–1.87 Å
Cr ×2; neighbours 4 O at 1.59–1.73 Å
Bi ×2; neighbours 7 O at 2.16–2.71 Å
Bi ×2; neighbours 8 O at 2.26–2.57 Å
Bi ×2; neighbours 8 O at 2.14–2.82 Å
Bi ×2; neighbours 7 O at 2.24–2.69 Å
O ×2; neighbours 1 Cr at 1.74 Å, 2 Bi at 2.25–2.46 Å
O ×2; neighbours 1 Cr at 1.60 Å, 1 Bi at 2.82 Å
O ×2; neighbours 1 Cr at 1.70 Å, 1 Bi at 2.16 Å
O ×2; neighbours 1 Cr at 1.63 Å, 1 Bi at 2.33 Å
O ×2; neighbours 1 Cr at 1.71 Å, 2 Bi at 2.42–2.46 Å
O ×2; neighbours 1 Cr at 1.60 Å, 1 Bi at 2.71 Å
O ×2; neighbours 1 Cr at 1.78 Å, 2 Bi at 2.25–2.34 Å
O ×2; neighbours 1 Cr at 1.63 Å, 1 Bi at 2.43 Å
O ×2; neighbours 1 Cr at 1.76 Å, 2 Bi at 2.27–2.35 Å
O ×2; neighbours 1 Cr at 1.68 Å, 1 Bi at 2.24 Å
O ×2; neighbours 1 Cr at 1.63 Å, 1 Bi at 2.33 Å
O ×2; neighbours 1 Cr at 1.61 Å, 1 Bi at 2.58 Å
O ×2; neighbours 1 Cr at 1.61 Å, 1 Bi at 2.67 Å
O ×2; neighbours 1 Cr at 1.67 Å, 1 Bi at 2.23 Å
O ×2; neighbours 1 Cr at 1.63 Å, 1 Bi at 2.44 Å
O ×2; neighbours 1 Cr at 1.67 Å, 1 Bi at 2.26 Å
O ×2; neighbours 1 Cr at 1.62 Å, 1 Bi at 2.59 Å
O ×2; neighbours 1 Cr at 1.61 Å, 1 Bi at 2.57 Å
O ×2; neighbours 2 Cr at 1.73–1.87 Å, 1 Bi at 2.69 Å
O ×2; neighbours 1 Cr at 1.71 Å, 1 Bi at 2.14 Å
O ×2; neighbours 1 Cr at 1.62 Å, 1 Bi at 2.52 Å
O ×2; neighbours 2 Cr at 1.72–1.79 Å
O ×2; neighbours 1 Cr at 1.60 Å
O ×2; neighbours 1 Cr at 1.61 Å, 1 Bi at 2.49 Å
O ×2; neighbours 1 Cr at 1.62 Å, 1 Bi at 2.44 Å
O ×2; neighbours 2 Cr at 1.76–1.79 Å
O ×2; neighbours 1 Cr at 1.59 Å, 1 Bi at 2.62 Å
O ×2; neighbours 1 Cr at 1.66 Å, 1 Bi at 2.24 Å
O ×2; neighbours 1 Cr at 1.61 Å, 1 Bi at 2.65 Å
Volume 594.4 Å³ per formula unit, formation energy -1432 kcal/mol

### CaThNb2O8
Space group C2 (No. 5), 24 atoms in the conventional cell
Cell: a = 7.113 Å, b = 11.110 Å, c = 5.108 Å, β = 130.56 °
Ca ×2; neighbours 8 O at 2.37–2.49 Å
Th ×2; neighbours 8 O at 2.35–2.46 Å
Nb ×2; neighbours 6 O at 1.85–2.41 Å
Nb ×2; neighbours 6 O at 1.85–2.37 Å
O ×4; neighbours 2 Nb at 1.93–2.37 Å, 1 Ca at 2.42 Å, 1 Th at 2.46 Å
O ×4; neighbours 2 Nb at 1.93–2.41 Å, 1 Th at 2.37 Å, 1 Ca at 2.49 Å
O ×4; neighbours 1 Nb at 1.85 Å, 1 Ca at 2.37 Å, 1 Th at 2.41 Å
O ×4; neighbours 1 Nb at 1.85 Å, 1 Th at 2.35 Å, 1 Ca at 2.45 Å
Volume 153.3 Å³ per formula unit, formation energy -938 kcal/mol